Average voltages against Li, lowest structures at 0 K (calculated, from a machine-learned potential, ±0.3 V)

| composition without Li | step | Li per unit of it | voltage against Li metal (V) |
| --- | --- | --- | --- |
| Cu3P4O14 | Li2Cu3P4O14 to Li5Cu6P8O28 | 2 to 2.5 | 3.39 |
| Cu3Ti3NbO12 | Cu3Ti3NbO12 to LiCu3Ti3NbO12 | 0 to 1 | 4.32 |

* * *

Bond lengths by coordination number

| bond | neighbours | average length, median (Å) | average length, middle 80% (Å) | crystals | example |
| --- | --- | --- | --- | --- | --- |
| Cu–O | 4 | 1.94 | 1.84–2.01 | 1730 | MgCu4Sm4O10 |
| Ag–O | 4 | 2.36 | 2.00–2.49 | 252 | Ag2CuP4O12 |
| Au–O | 4 | 1.99 | 1.98–2.02 | 106 | LiAu4Se4Cl4O12 |

* * *

Polymorphs of MgCuP2O7 (±1.7 kcal/mol)

1) P-1, 121.8 Å³ per formula unit, relative energy 7.6 kcal/mol
   Mg: 5 O at 1.99–2.07 Å
   Cu: 5 O at 1.90–2.40 Å
   P: 4 O at 1.50–1.62 Å
   O: 1 to 2 P at 1.50–1.62 Å, 0 to 2 Cu at 1.90–2.40 Å, 0 to 2 Mg at 1.99–2.07 Å
2) P2_1/c, 116.8 Å³ per formula unit, relative energy 0.0 kcal/mol
   Mg: 6 O at 2.02–2.20 Å
   Cu: 5 O at 1.92–2.38 Å
   P: 4 O at 1.49–1.59 Å
   O: 1 to 2 P at 1.49–1.59 Å, 0 to 2 Mg at 2.02–2.20 Å, 0 to 1 Cu at 1.92–2.38 Å
3) P-1, 116.3 Å³ per formula unit, relative energy 0.2 kcal/mol
   Mg: 6 O at 2.01–2.17 Å
   Cu: 4 O at 1.94–2.01 Å
   P: 4 O at 1.50–1.59 Å
   O: 1 to 2 P at 1.50–1.59 Å, 0 to 1 Cu at 1.94–2.01 Å, 0 to 2 Mg at 2.01–2.17 Å

* * *

Polymorphs of CuPO3 (±0.8 kcal/mol)

a) P2_1/c, 65.5 Å³ per formula unit, energy above the lowest 2.7 kcal/mol; a = 10.374 Å, b = 4.702 Å, c = 13.356 Å, β = 126.5 °
   Cu: 3 to 4 O at 1.88–2.36 Å
   P: 4 O at 1.46–1.61 Å
   O: 1 to 2 P at 1.46–1.61 Å, 0 to 2 Cu at 1.88–2.36 Å

b) R-3, 72.5 Å³ per formula unit, energy above the lowest 0.0 kcal/mol; a = 16.686 Å, c = 5.413 Å
   Cu: 2 O at 1.85 Å
   P: 4 O at 1.48–1.59 Å
   O: 1 to 2 P at 1.48–1.59 Å, 0 to 1 Cu at 1.85 Å

c) P2_1/c, 62.4 Å³ per formula unit, energy above the lowest 2.3 kcal/mol; a = 7.335 Å, b = 5.562 Å, c = 13.833 Å, β = 117.9 °
   Cu: 2 to 3 O at 1.90–2.41 Å
   P: 4 O at 1.48–1.60 Å
   O: 1 to 2 P at 1.48–1.60 Å, 0 to 2 Cu at 1.90–2.41 Å

* * *

Polymorphs of Cu3P6O32 (±6 kcal/mol)

a) P-1, 593.7 Å³ per formula unit, energy above the lowest 0.0 kcal/mol; a = 5.293 Å, b = 9.272 Å, c = 12.827 Å, α = 99.2 °, β = 98.1 °, γ = 103.5 °
   Cu: 4 O at 1.87–1.98 Å
   P: 4 O at 1.45–1.67 Å
   O: 0 to 2 P at 1.45–1.67 Å, 0 to 2 Cu at 1.87–1.98 Å, 0 to 2 O at 1.21–1.49 Å

b) P-1, 562.8 Å³ per formula unit, energy above the lowest 14.8 kcal/mol; a = 6.200 Å, b = 9.176 Å, c = 10.214 Å, α = 95.4 °, β = 96.5 °, γ = 100.9 °
   Cu: 4 O at 1.83–2.18 Å
   P: 4 O at 1.45–1.62 Å
   O: 0 to 2 P at 1.45–1.62 Å, 0 to 1 Cu at 1.83–2.18 Å, 0 to 2 O at 1.21–1.44 Å

* * *

Polymorphs of LiCuP4O12 (±7 meV/atom)

1) P1, 219.4 Å³ per formula unit, relative energy 21 meV/atom; a = 5.279 Å, b = 6.600 Å, c = 7.041 Å, α = 109.2 °, β = 91.7 °, γ = 107.0 °
   Li: 4 O at 1.85–2.36 Å
   Cu: 4 O at 1.80–1.82 Å
   P: 4 O at 1.45–1.60 Å
   O: 1 to 2 P at 1.45–1.60 Å, 0 to 1 Cu at 1.80–1.82 Å, 0 to 1 Li at 1.85–2.36 Å

2) P2_12_12_1, 203.3 Å³ per formula unit, relative energy 31 meV/atom; a = 8.938 Å, b = 9.161 Å, c = 9.933 Å
   Li: 5 O at 1.79–2.47 Å
   Cu: 6 O at 1.95–1.98 Å
   P: 4 O at 1.45–1.63 Å
   O: 1 to 2 P at 1.45–1.63 Å, 0 to 1 Li at 1.79–2.47 Å, 0 to 1 Cu at 1.95–1.98 Å

3) Cc, 218.3 Å³ per formula unit, relative energy 0 meV/atom; a = 9.228 Å, b = 12.585 Å, c = 7.562 Å, β = 96.0 °
   Li: 4 O at 1.88–2.37 Å
   Cu: 6 O at 1.82–2.47 Å
   P: 4 O at 1.45–1.59 Å
   O: 1 to 2 P at 1.45–1.59 Å, 0 to 1 Cu at 1.82–2.47 Å, 0 to 1 Li at 1.88–2.37 Å

* * *

Polymorphs of Li3CuP2O8 (±9 kJ/mol)

1) Pc, 157.3 Å³ per formula unit, energy above the lowest 81.8 kJ/mol
   Li: 4 O at 1.90–2.09 Å
   Cu: 4 O at 1.83–1.91 Å
   P: 4 O at 1.50–1.59 Å
   O: 1 P at 1.50–1.59 Å, 0 to 1 Cu at 1.83–1.91 Å, 1 to 2 Li at 1.90–2.09 Å
2) P1, 165.5 Å³ per formula unit, energy above the lowest 65.8 kJ/mol
   Li: 4 O at 1.88–2.02 Å
   Cu: 4 O at 1.87–2.07 Å
   P: 4 O at 1.49–1.58 Å
   O: 1 P at 1.49–1.58 Å, 0 to 2 Li at 1.88–2.02 Å, 0 to 2 Cu at 1.87–2.07 Å
3) P2_1, 157.2 Å³ per formula unit, energy above the lowest 0.0 kJ/mol
   Li: 3 to 5 O at 1.81–2.29 Å
   Cu: 5 O at 1.83–2.36 Å
   P: 4 O at 1.49–1.60 Å
   O: 1 P at 1.49–1.60 Å, 1 to 3 Li at 1.81–2.29 Å, 0 to 1 Cu at 1.83–2.36 Å
4) P1, 163.5 Å³ per formula unit, energy above the lowest 37.6 kJ/mol
   Li: 3 to 4 O at 1.83–2.13 Å
   Cu: 4 to 5 O at 1.84–2.29 Å
   P: 4 O at 1.49–1.60 Å
   O: 1 P at 1.49–1.60 Å, 0 to 2 Cu at 1.84–2.29 Å, 0 to 2 Li at 1.83–2.13 Å

* * *

Crystal structure (±0.7 kcal/mol per atom)

### LiCu5P2O8
Space group P1 (No. 1), 32 atoms in the conventional cell
Cell: a = 5.506 Å, b = 6.202 Å, c = 10.217 Å, α = 89.24 °, β = 88.62 °, γ = 88.30 °
Li ×1; neighbours 4 O at 1.92–2.04 Å
Li ×1; neighbours 4 O at 1.94–2.02 Å
Cu ×1; neighbours 4 O at 1.94–2.40 Å
Cu ×1; neighbours 4 O at 2.07–2.26 Å
Cu ×1; neighbours 4 O at 2.02–2.21 Å
Cu ×1; neighbours 4 O at 1.92–2.41 Å
Cu ×1; neighbours 3 O at 1.94–2.33 Å
Cu ×1; neighbours 4 O at 1.99–2.31 Å
Cu ×1; neighbours 4 O at 1.94–2.37 Å
Cu ×1; neighbours 4 O at 2.08–2.22 Å
Cu ×1; neighbours 4 O at 2.08–2.24 Å
Cu ×1; neighbours 4 O at 2.06–2.29 Å
P ×1; neighbours 4 O at 1.53–1.55 Å
P ×1; neighbours 4 O at 1.53–1.55 Å
P ×1; neighbours 4 O at 1.52–1.55 Å
P ×1; neighbours 4 O at 1.53–1.56 Å
O ×1; neighbours 1 P at 1.54 Å, 1 Li at 1.92 Å, 2 Cu at 1.96–2.37 Å
O ×1; neighbours 1 P at 1.53 Å, 3 Cu at 2.18–2.34 Å
O ×1; neighbours 1 P at 1.53 Å, 1 Li at 1.96 Å, 2 Cu at 2.08–2.40 Å
O ×1; neighbours 1 P at 1.53 Å, 1 Li at 1.94 Å, 2 Cu at 2.02–2.29 Å
O ×1; neighbours 1 P at 1.55 Å, 1 Li at 1.97 Å, 2 Cu at 1.99–2.07 Å
O ×1; neighbours 1 P at 1.54 Å, 3 Cu at 1.94–2.41 Å
O ×1; neighbours 1 P at 1.55 Å, 2 Cu at 1.94–2.14 Å, 1 Li at 2.02 Å
O ×1; neighbours 1 P at 1.56 Å, 2 Cu at 1.94–2.13 Å, 1 Li at 2.04 Å
O ×1; neighbours 1 P at 1.53 Å, 3 Cu at 2.10–2.33 Å
O ×1; neighbours 1 P at 1.53 Å, 3 Cu at 1.92–2.37 Å
O ×1; neighbours 1 P at 1.53 Å, 3 Cu at 2.08–2.31 Å
O ×1; neighbours 1 P at 1.52 Å, 1 Li at 1.94 Å, 1 Cu at 2.09 Å
O ×1; neighbours 1 P at 1.54 Å, 2 Cu at 1.94–2.24 Å, 1 Li at 2.02 Å
O ×1; neighbours 1 P at 1.55 Å, 3 Cu at 1.94–2.08 Å
O ×1; neighbours 1 P at 1.55 Å, 3 Cu at 1.99–2.22 Å
O ×1; neighbours 1 P at 1.55 Å, 3 Cu at 1.94–2.24 Å
Volume 174.3 Å³ per formula unit, formation energy -597 kcal/mol

* * *

Crystal structure (±3 kJ/mol per atom)

### Li2CuPO4
Space group P1 (No. 1), 16 atoms in the conventional cell
Cell: a = 4.951 Å, b = 5.280 Å, c = 6.175 Å, α = 90.19 °, β = 90.17 °, γ = 90.14 °
Li ×1 at 0.9968 0.6766 0.2493; neighbours 4 O at 1.91–1.97 Å
Li ×1 at 0.4940 0.3277 0.2497; neighbours 4 O at 1.91–2.01 Å
Li ×1 at 0.9930 0.1598 0.5006; neighbours 4 O at 1.94–2.08 Å
Li ×1 at 0.4915 0.3204 0.7485; neighbours 4 O at 1.91–1.99 Å
Cu ×1 at 0.4832 0.8041 0.9936; neighbours 4 O at 2.00–2.27 Å
Cu ×1 at 0.9921 0.6686 0.7660; neighbours 4 O at 2.05–2.13 Å
P ×1 at 0.9976 0.1842 0.0061; neighbours 4 O at 1.54 Å
P ×1 at 0.5022 0.8302 0.4923; neighbours 4 O at 1.53 Å
O ×1 at 0.9074 0.9055 0.0204; neighbours 1 P at 1.54 Å, 1 Li at 1.91 Å, 2 Cu at 2.05–2.17 Å
O ×1 at 0.3074 0.2009 0.0005; neighbours 1 P at 1.54 Å, 2 Li at 1.91 Å, 1 Cu at 2.27 Å
O ×1 at 0.8904 0.3255 0.2072; neighbours 1 P at 1.54 Å, 3 Li at 1.94–2.08 Å
O ×1 at 0.3905 0.6845 0.2942; neighbours 1 P at 1.54 Å, 2 Li at 1.97 Å, 1 Cu at 2.02 Å
O ×1 at 0.8121 0.8342 0.4870; neighbours 1 P at 1.53 Å, 2 Li at 1.92–1.94 Å, 1 Cu at 2.13 Å
O ×1 at 0.3928 0.1024 0.4977; neighbours 1 P at 1.54 Å, 3 Li at 1.99–2.01 Å
O ×1 at 0.4096 0.6791 0.6931; neighbours 1 P at 1.55 Å, 1 Li at 1.97 Å, 2 Cu at 2.00–2.12 Å
O ×1 at 0.8820 0.2965 0.7938; neighbours 1 P at 1.55 Å, 2 Li at 1.96–2.03 Å, 1 Cu at 2.05 Å
Volume 80.7 Å³ per formula unit, formation energy -1751 kJ/mol

* * *

Polymorphs of MgCu10P6O26 (±7 kcal/mol)

a) P1, 500.2 Å³ per formula unit, energy above the lowest 89.0 kcal/mol; a = 6.290 Å, b = 8.090 Å, c = 9.851 Å, α = 93.4 °, β = 91.4 °, γ = 90.3 °
   Mg: 5 O at 1.93–2.10 Å
   Cu: 4 to 5 O at 1.83–2.28 Å
   P: 4 O at 1.48–1.61 Å
   O: 0 to 1 P at 1.48–1.61 Å, 0 to 4 Cu at 1.83–2.28 Å, 0 to 1 Mg at 1.93–2.10 Å

b) P-1, 485.6 Å³ per formula unit, energy above the lowest 32.3 kcal/mol; a = 6.207 Å, b = 7.992 Å, c = 9.842 Å, α = 92.8 °, β = 94.8 °, γ = 91.9 °
   Mg: 6 O at 2.03–2.09 Å
   Cu: 4 to 6 O at 1.88–2.46 Å
   P: 4 O at 1.47–1.61 Å
   O: 0 to 1 P at 1.47–1.61 Å, 1 to 4 Cu at 1.88–2.46 Å, 0 to 1 Mg at 2.03–2.09 Å

c) P-1, 485.1 Å³ per formula unit, energy above the lowest 0.0 kcal/mol; a = 6.166 Å, b = 8.109 Å, c = 9.710 Å, α = 91.8 °, β = 90.3 °, γ = 91.2 °
   Mg: 4 O at 2.00 Å
   Cu: 4 to 5 O at 1.84–2.34 Å
   P: 4 O at 1.49–1.58 Å
   O: 0 to 1 P at 1.49–1.58 Å, 1 to 4 Cu at 1.84–2.34 Å, 0 to 1 Mg at 2.00 Å